## Crystal structures (computed, from a machine-learned potential, ±0.7 kcal/mol per atom)

Ba3NiSb2O9
Space group P6_3mc (No. 186), 30 atoms in the conventional cell
Cell: a = 5.757 Å, c = 14.263 Å
Ba ×2; neighbours 12 O at 2.84–2.91 Å
Ba ×2; neighbours 12 O at 2.75–3.19 Å
Ba ×2; neighbours 12 O at 2.88–2.96 Å
Ni ×2; neighbours 6 O at 2.03–2.14 Å
Sb ×2; neighbours 6 O at 1.92–2.05 Å
Sb ×2; neighbours 6 O at 1.95–2.02 Å
O ×6; neighbours 2 Sb at 2.02–2.05 Å, 4 Ba at 2.88–3.19 Å
O ×6; neighbours 1 Sb at 1.95 Å, 1 Ni at 2.14 Å, 4 Ba at 2.75–2.88 Å
O ×6; neighbours 1 Sb at 1.92 Å, 1 Ni at 2.03 Å, 4 Ba at 2.89–2.91 Å
Volume 204.7 Å³ per formula unit, formation energy -817 kcal/mol

Ba3NiSb2O9
Space group P6_3/mmc (No. 194), 30 atoms in the conventional cell
Cell: a = 5.811 Å, c = 14.358 Å
Ba ×2; neighbours 12 O at 2.91–2.93 Å
Ba ×4; neighbours 12 O at 2.91–2.98 Å
Ni ×2; neighbours 6 O at 2.08 Å
Sb ×4; neighbours 6 O at 1.92–2.06 Å
O ×6; neighbours 2 Sb at 2.06 Å, 4 Ba at 2.91–2.98 Å
O ×12; neighbours 1 Sb at 1.92 Å, 1 Ni at 2.08 Å, 4 Ba at 2.91–2.97 Å
Volume 209.9 Å³ per formula unit, formation energy -820 kcal/mol

BaNi4Sc6O15
Space group C2/c (No. 15), 104 atoms in the conventional cell
Cell: a = 11.743 Å, b = 10.526 Å, c = 9.565 Å, β = 90.96 °
Ba ×4; neighbours 12 O at 2.80–3.24 Å
Sc ×8; neighbours 6 O at 1.98–2.38 Å
Sc ×8; neighbours 6 O at 2.02–2.30 Å
Sc ×8; neighbours 6 O at 1.98–2.28 Å
Ni ×8; neighbours 6 O at 1.90–2.13 Å
Ni ×8; neighbours 6 O at 2.03–2.15 Å
O ×4; neighbours 2 Ni at 1.94 Å, 2 Sc at 2.08 Å
O ×4; neighbours 2 Sc at 1.98 Å, 2 Ni at 2.04 Å
O ×8; neighbours 2 Ni at 1.93–2.13 Å, 2 Sc at 2.15 Å, 1 Ba at 2.96 Å
O ×8; neighbours 2 Sc at 2.04–2.08 Å, 2 Ni at 2.06–2.12 Å, 1 Ba at 2.97 Å
O ×8; neighbours 3 Sc at 1.98–2.04 Å, 1 Ba at 2.80 Å
O ×8; neighbours 2 Ni at 1.90–2.09 Å, 2 Sc at 2.11–2.16 Å, 1 Ba at 3.24 Å
O ×8; neighbours 2 Ni at 2.03–2.07 Å, 2 Sc at 2.06–2.07 Å, 1 Ba at 3.15 Å
O ×8; neighbours 2 Ni at 1.92–2.15 Å, 2 Sc at 2.11–2.15 Å, 1 Ba at 2.97 Å
O ×4; neighbours 6 Sc at 2.28–2.38 Å
Volume 295.5 Å³ per formula unit, formation energy -1740 kcal/mol

BaNi2Sc8O15
Space group Cmc2_1 (No. 36), 104 atoms in the conventional cell
Cell: a = 11.946 Å, b = 10.711 Å, c = 9.694 Å
Ba ×4; neighbours 12 O at 2.77–3.49 Å
Sc ×4; neighbours 6 O at 2.02–2.47 Å
Sc ×4; neighbours 6 O at 2.02–2.34 Å
Sc ×8; neighbours 6 O at 2.03–2.33 Å
Sc ×8; neighbours 6 O at 2.03–2.27 Å
Sc ×8; neighbours 6 O at 2.03–2.16 Å
Ni ×8; neighbours 6 O at 2.06–2.14 Å
O ×8; neighbours 1 Ni at 2.06 Å, 3 Sc at 2.11–2.12 Å, 1 Ba at 3.00 Å
O ×8; neighbours 3 Sc at 2.03–2.10 Å, 1 Ni at 2.07 Å, 1 Ba at 3.49 Å
O ×4; neighbours 3 Sc at 2.02–2.05 Å, 1 Ba at 2.80 Å
O ×4; neighbours 3 Sc at 2.02–2.05 Å, 1 Ba at 2.77 Å
O ×8; neighbours 3 Sc at 2.03–2.12 Å, 1 Ni at 2.14 Å
O ×8; neighbours 3 Sc at 2.06–2.18 Å, 1 Ni at 2.07 Å, 1 Ba at 3.06 Å
O ×8; neighbours 3 Sc at 2.09–2.16 Å, 1 Ni at 2.10 Å, 1 Ba at 2.87 Å
O ×8; neighbours 3 Sc at 2.07–2.11 Å, 1 Ni at 2.12 Å, 1 Ba at 3.33 Å
O ×4; neighbours 6 Sc at 2.27–2.47 Å
Volume 310.1 Å³ per formula unit, formation energy -2089 kcal/mol